## Crystal structures (calculated, ±0.03 eV/atom)

Cu3WO6
Space group Pa-3 (No. 205), 80 atoms in the conventional cell
Cell: a = 9.769 Å
Cu ×24 at 0.0961 0.2445 0.8645; neighbours 5 O at 1.93–2.25 Å
W ×8 at 0.1165 0.6165 0.8835; neighbours 6 O at 1.79–2.10 Å
O ×24 at 0.4452 0.9626 0.8045; neighbours 1 W at 1.79 Å, 2 Cu at 2.03–2.25 Å
O ×24 at 0.4103 0.2193 0.6968; neighbours 3 Cu at 1.93–1.98 Å, 1 W at 2.10 Å
Volume 116.5 Å³ per formula unit, formation energy -1.372 eV/atom

Cu2WO4
Space group P-1 (No. 2), 28 atoms in the conventional cell
Cell: a = 5.999 Å, b = 8.295 Å, c = 8.528 Å, α = 118.71 °, β = 97.00 °, γ = 92.45 °
Cu ×2 at 0.8918 0.7026 0.5161; neighbours 2 O at 1.84 Å
Cu ×2 at 0.5060 0.3224 0.2481; neighbours 3 O at 1.83–2.44 Å
Cu ×2 at 0.5569 0.9591 0.1295; neighbours 3 O at 1.91–2.23 Å
Cu ×2 at 0.6869 0.6105 0.1482; neighbours 4 O at 1.85–2.43 Å
W ×2 at 0.6857 0.1755 0.6431; neighbours 5 O at 1.77–2.24 Å
W ×2 at 0.0058 0.2227 0.0788; neighbours 6 O at 1.77–2.26 Å
O ×2 at 0.6425 0.9944 0.4073; neighbours 2 W at 1.82–2.24 Å, 1 Cu at 2.23 Å
O ×2 at 0.4897 0.6435 0.3182; neighbours 1 W at 1.79 Å, 2 Cu at 1.91–2.44 Å
O ×2 at 0.1381 0.3611 0.0035; neighbours 1 W at 1.77 Å, 1 Cu at 1.85 Å
O ×2 at 0.7404 0.1200 0.8288; neighbours 2 W at 1.85–2.26 Å, 1 Cu at 2.00 Å
O ×2 at 0.1519 0.0034 0.9240; neighbours 1 Cu at 1.91 Å, 2 W at 1.98–2.05 Å
O ×2 at 0.7818 0.3508 0.1874; neighbours 1 W at 1.81 Å, 2 Cu at 1.83–2.41 Å
O ×2 at 0.2120 0.2935 0.2871; neighbours 2 Cu at 1.85 Å, 1 W at 1.85 Å
O ×2 at 0.9535 0.2763 0.6479; neighbours 1 W at 1.77 Å, 2 Cu at 1.84–2.43 Å
Volume 91.7 Å³ per formula unit, formation energy -1.441 eV/atom